LiTiP2O7 polymorphs (computed, ±7 kJ/mol)

1) P2_1/c, 121.8 Å³ per formula unit, relative energy 32.2 kJ/mol; a = 6.685 Å, b = 8.149 Å, c = 9.336 Å, β = 106.6 °
   Li: 4 O at 2.01–2.35 Å
   Ti: 6 O at 1.94–2.16 Å
   P: 4 O at 1.49–1.61 Å
   O: 1 to 2 P at 1.49–1.61 Å, 0 to 1 Ti at 1.94–2.16 Å, 0 to 2 Li at 2.01–2.35 Å
2) P2_1/c, 123.6 Å³ per formula unit, relative energy 20.7 kJ/mol; a = 8.247 Å, b = 4.991 Å, c = 13.426 Å, β = 116.6 °
   Li: 5 O at 2.08–2.37 Å
   Ti: 6 O at 1.92–2.16 Å
   P: 4 O at 1.49–1.60 Å
   O: 1 to 2 P at 1.49–1.60 Å, 0 to 1 Ti at 1.92–2.16 Å, 0 to 2 Li at 2.08–2.37 Å
3) P2_1, 131.7 Å³ per formula unit, relative energy 0.0 kJ/mol; a = 4.877 Å, b = 8.182 Å, c = 6.964 Å, β = 108.6 °
   Li: 4 O at 1.94–2.04 Å
   Ti: 6 O at 1.95–2.10 Å
   P: 4 O at 1.51–1.60 Å
   O: 1 to 2 P at 1.51–1.60 Å, 0 to 1 Ti at 1.95–2.10 Å, 0 to 1 Li at 1.94–2.04 Å

LiTiP5O15 polymorphs (±7 meV/atom)

A) P2_1/c, 289.8 Å³ per formula unit, energy above the lowest 0 meV/atom
   Li: 4 O at 1.99–2.07 Å
   Ti: 6 O at 1.86–2.00 Å
   P: 4 O at 1.45–1.65 Å
   O: 1 to 2 P at 1.45–1.65 Å, 0 to 1 Ti at 1.86–2.00 Å, 0 to 1 Li at 1.99–2.07 Å

B) Pc, 315.5 Å³ per formula unit, energy above the lowest 26 meV/atom
   Li: 3 O at 1.85–1.88 Å
   Ti: 6 O at 1.89–1.97 Å
   P: 4 O at 1.45–1.70 Å
   O: 1 to 2 P at 1.45–1.70 Å, 0 to 1 Ti at 1.89–1.97 Å, 0 to 1 Li at 1.85–1.88 Å

LiTiS2 polymorphs

A) R-3m, 62.8 Å³ per formula unit, energy above the lowest 11 meV/atom; a = 3.456 Å, c = 18.212 Å
   Li (0.333, 0.667, 0.167): 6 S at 2.55 Å
   Ti (0.667, 0.333, 0.333): 6 S at 2.47 Å
   S (0.667, 0.333, 0.080): 3 Ti at 2.47 Å, 3 Li at 2.55 Å
B) Fd-3m, 62.5 Å³ per formula unit, energy above the lowest 24 meV/atom; a = 9.999 Å; origin choice 2
   Li (0.000, 0.500, 0.000): 6 S at 2.53 Å
   Ti (0.250, 0.750, 0.500): 6 S at 2.47 Å
   S (0.003, 0.747, 0.503): 3 Ti at 2.47 Å, 3 Li at 2.53 Å
C) P-3m1, 62.6 Å³ per formula unit, energy above the lowest 0 meV/atom; a = 3.431 Å, c = 6.140 Å
   Li (0.000, 0.000, 0.500): 6 S at 2.55 Å
   Ti (0.000, 0.000, 0.000): 6 S at 2.46 Å
   S (0.667, 0.333, 0.762): 3 Ti at 2.46 Å, 3 Li at 2.55 Å